Crystal structures (computed, from a machine-learned potential, ±5 kJ/mol per atom)

CaLaZn2
Space group Fm-3m (No. 225), 16 atoms in the conventional cell
Cell: a = 7.428 Å
Ca ×4 at 0.0000 0.0000 0.0000; neighbours 8 Zn at 3.22 Å, 6 La at 3.71 Å
La ×4 at 0.0000 0.0000 0.5000; neighbours 8 Zn at 3.22 Å, 6 Ca at 3.71 Å
Zn ×8 at 0.7500 0.2500 0.7500; neighbours 4 La at 3.22 Å, 4 Ca at 3.22 Å
Volume 102.4 Å³ per formula unit, formation energy −109 kJ/mol
Same arrangement of atoms: Li2EuSn, CeTmIn2, LiNdHg2, LiAgZn2

---

KPrCPO7
Space group P2_1 (No. 4), 22 atoms in the conventional cell
Cell: a = 4.859 Å, b = 7.086 Å, c = 9.551 Å, β = 93.51 °
K ×2 at 0.1608 0.2387 0.3468; neighbours 9 O at 2.68–3.42 Å
Pr ×2 at 0.8065 0.7092 0.1444; neighbours 7 O at 2.30–2.66 Å
P ×2 at 0.6621 0.2091 0.0918; neighbours 4 O at 1.53–1.55 Å
C ×2 at 0.3390 0.7502 0.3976; neighbours 3 O at 1.25–1.28 Å
O ×2 at 0.7553 0.3786 0.5238; neighbours 1 C at 1.28 Å, 3 K at 2.85–3.40 Å
O ×2 at 0.5879 0.7437 0.3735; neighbours 1 C at 1.25 Å, 1 Pr at 2.50 Å, 1 K at 2.87 Å
O ×2 at 0.1554 0.6343 0.3520; neighbours 1 C at 1.27 Å, 1 Pr at 2.58 Å, 2 K at 2.80–3.42 Å
O ×2 at 0.7715 0.3867 0.1676; neighbours 1 P at 1.53 Å, 1 Pr at 2.30 Å, 1 K at 2.69 Å
O ×2 at 0.7880 0.0355 0.1666; neighbours 1 P at 1.53 Å, 1 Pr at 2.32 Å, 1 K at 2.82 Å
O ×2 at 0.2710 0.7125 0.0653; neighbours 1 P at 1.55 Å, 2 Pr at 2.42–2.66 Å
O ×2 at 0.3458 0.2036 0.0898; neighbours 1 P at 1.54 Å, 1 Pr at 2.31 Å, 1 K at 2.68 Å
Volume 164.1 Å³ per formula unit, formation energy −2595 kJ/mol

---

K2PtCl6
Space group Fm-3m (No. 225), 36 atoms in the conventional cell
Cell: a = 9.632 Å
K ×8 at 0.2500 0.7500 0.2500; neighbours 12 Cl at 3.41 Å
Pt ×4 at 0.5000 0.5000 0.0000; neighbours 6 Cl at 2.31 Å
Cl ×24 at 0.5000 0.5000 0.7598; neighbours 1 Pt at 2.31 Å, 4 K at 3.41 Å
Volume 223.4 Å³ per formula unit, formation energy −1237 kJ/mol
Same arrangement of atoms: Ca6Ge2O, Cs2SnI6, Rb2PdI6, Rb2PdCl6

---

LiTi4O6
Space group Pm (No. 6), 11 atoms in the conventional cell
Cell: a = 5.102 Å, b = 2.914 Å, c = 7.923 Å, β = 108.00 °
Li ×1 at 0.4407 0.0000 0.4508; neighbours 4 O at 1.83–2.45 Å
Ti ×1 at 0.1760 0.0000 0.6975; neighbours 6 O at 1.97–2.10 Å, 1 Ti at 2.63 Å
Ti ×1 at 0.2656 0.0000 0.0428; neighbours 6 O at 2.06–2.14 Å, 3 Ti at 2.63–2.72 Å
Ti ×1 at 0.8036 0.5000 0.0130; neighbours 6 O at 2.04–2.25 Å, 3 Ti at 2.64–2.72 Å
Ti ×1 at 0.8962 0.5000 0.3594; neighbours 6 O at 1.96–2.10 Å, 1 Ti at 2.64 Å
O ×1 at 0.0716 0.5000 0.8569; neighbours 5 Ti at 2.09–2.11 Å
O ×1 at 0.2711 0.5000 0.5402; neighbours 2 Li at 1.94 Å, 3 Ti at 2.00–2.07 Å
O ×1 at 0.5362 0.0000 0.8837; neighbours 4 Ti at 1.97–2.14 Å
O ×1 at 0.5267 0.5000 0.1850; neighbours 4 Ti at 1.96–2.25 Å
O ×1 at 0.8163 0.0000 0.5071; neighbours 1 Li at 1.83 Å, 3 Ti at 1.98 Å
O ×1 at 0.0085 0.0000 0.2045; neighbours 5 Ti at 2.10–2.13 Å, 1 Li at 2.45 Å
Volume 112.0 Å³ per formula unit, formation energy −3061 kJ/mol

Crystal structures (±0.03 eV per atom)

### Rb2HgAsI6
Space group Fm-3m (No. 225), 40 atoms in the conventional cell
Cell: a = 11.664 Å
Rb ×8 at 0.2500 0.7500 0.2500; neighbours 12 I at 4.12 Å
Hg ×4 at 0.5000 0.5000 0.5000; neighbours 6 I at 2.99 Å
As ×4 at 0.0000 0.5000 0.5000; neighbours 6 I at 2.84 Å
I ×24 at 0.2435 0.0000 0.0000; neighbours 1 As at 2.84 Å, 1 Hg at 2.99 Å, 4 Rb at 4.12 Å
Volume 396.7 Å³ per formula unit, formation energy -7.65 eV per formula unit

### CsCr2S4
Space group P1 (No. 1), 14 atoms in the conventional cell
Cell: a = 6.369 Å, b = 7.145 Å, c = 7.579 Å, α = 105.14 °, β = 94.92 °, γ = 108.98 °
Cs ×1 at 0.4456 0.9988 0.5507; neighbours 12 S at 3.26–4.48 Å
Cs ×1 at 0.2605 0.4956 0.6344; neighbours 11 S at 3.14–4.37 Å
Cr ×1 at 0.8440 0.2343 0.1047; neighbours 6 S at 2.37–2.50 Å
Cr ×1 at 0.2999 0.2534 0.0940; neighbours 6 S at 2.40–2.54 Å
Cr ×1 at 0.8695 0.8249 0.7607; neighbours 4 S at 2.23–2.43 Å
Cr ×1 at 0.9147 0.7326 0.1256; neighbours 6 S at 2.39–2.55 Å
S ×1 at 0.7806 0.6816 0.4232; neighbours 1 S at 2.10 Å, 2 Cr at 2.43–2.55 Å, 4 Cs at 3.60–4.07 Å
S ×1 at 0.6556 0.8558 0.9831; neighbours 3 Cr at 2.27–2.45 Å, 2 Cs at 3.32–3.93 Å
S ×1 at 0.0078 0.1739 0.8335; neighbours 3 Cr at 2.25–2.40 Å, 3 Cs at 3.16–3.98 Å
S ×1 at 0.0573 0.0969 0.2866; neighbours 3 Cr at 2.39–2.44 Å, 3 Cs at 3.14–4.47 Å
S ×1 at 0.6373 0.3558 0.3503; neighbours 1 S at 2.10 Å, 2 Cr at 2.50–2.54 Å, 3 Cs at 3.26–4.03 Å
S ×1 at 0.6277 0.3864 0.9509; neighbours 3 Cr at 2.41–2.48 Å, 2 Cs at 3.34–3.61 Å
S ×1 at 0.1832 0.8657 0.9457; neighbours 3 Cr at 2.23–2.53 Å, 3 Cs at 3.25–4.48 Å
S ×1 at 0.1665 0.5444 0.2065; neighbours 3 Cr at 2.37–2.53 Å, 3 Cs at 3.37–4.37 Å
Volume 154.6 Å³ per formula unit, formation energy -5.58 eV per formula unit